Crystal structures (computed, ±0.03 eV per atom)

### SIO3F
Space group P2_12_12_1 (No. 19), 48 atoms in the conventional cell
Cell: a = 5.336 Å, b = 11.816 Å, c = 13.456 Å
S ×4 at 0.3359 0.8996 0.4911; neighbours 3 O at 1.42–1.48 Å, 1 F at 1.55 Å
S ×4 at 0.0597 0.6776 0.1622; neighbours 3 O at 1.41–1.53 Å, 1 F at 1.55 Å
I ×4 at 0.5628 0.9571 0.1630; neighbours 1 I at 2.68 Å
I ×4 at 0.7126 0.8188 0.3089; neighbours 2 O at 2.08–2.25 Å, 1 I at 2.68 Å
O ×4 at 0.5877 0.4145 0.6952; neighbours 1 S at 1.41 Å
O ×4 at 0.5780 0.5888 0.4801; neighbours 1 S at 1.44 Å
O ×4 at 0.4958 0.8351 0.5542; neighbours 1 S at 1.42 Å
O ×4 at 0.3541 0.8700 0.3848; neighbours 1 S at 1.48 Å, 1 I at 2.25 Å
O ×4 at 0.1850 0.3358 0.6375; neighbours 1 S at 1.41 Å
O ×4 at 0.4628 0.2190 0.7304; neighbours 1 S at 1.53 Å, 1 I at 2.08 Å
F ×4 at 0.4417 0.0214 0.4942; neighbours 1 S at 1.55 Å
F ×4 at 0.0722 0.2236 0.4322; neighbours 1 S at 1.55 Å
Volume 106.1 Å³ per formula unit, formation energy -7.14 eV per formula unit

### PbIF
Space group P4/nmm (No. 129), 6 atoms in the conventional cell, origin choice 2
Cell: a = 4.173 Å, c = 8.822 Å
Pb ×2 at 0.7500 0.7500 0.8371; neighbours 4 F at 2.53 Å, 4 I at 3.33 Å
I ×2 at 0.2500 0.2500 0.6626; neighbours 4 Pb at 3.33 Å
F ×2 at 0.7500 0.2500 0.0000; neighbours 4 Pb at 2.53 Å
Volume 76.8 Å³ per formula unit, formation energy -4.44 eV per formula unit

### Pb5I2F8
Space group P1 (No. 1), 15 atoms in the conventional cell
Cell: a = 4.332 Å, b = 4.332 Å, c = 18.861 Å, α = 83.43 °, β = 89.19 °, γ = 60.49 °
Pb ×1 at 0.0189 0.0538 0.9841; neighbours 6 F at 2.30–2.95 Å, 3 I at 3.44–3.73 Å
Pb ×1 at 0.5869 0.8381 0.8350; neighbours 5 F at 2.34–2.85 Å, 3 I at 3.21–3.49 Å
Pb ×1 at 0.4871 0.9347 0.5765; neighbours 6 F at 2.26–2.81 Å, 3 I at 3.47–3.74 Å
Pb ×1 at 0.7133 0.4311 0.4267; neighbours 7 F at 2.34–2.96 Å
Pb ×1 at 0.0754 0.8423 0.2418; neighbours 4 F at 2.25–2.58 Å, 3 I at 3.34–3.39 Å
I ×1 at 0.2362 0.5196 0.7151; neighbours 6 Pb at 3.21–3.74 Å
I ×1 at 0.3716 0.2566 0.1222; neighbours 6 Pb at 3.34–3.73 Å
F ×1 at 0.8930 0.2783 0.5586; neighbours 4 Pb at 2.26–2.81 Å
F ×1 at 0.7396 0.4951 0.2694; neighbours 4 Pb at 2.53–2.95 Å
F ×1 at 0.6590 0.6651 0.9687; neighbours 4 Pb at 2.30–2.84 Å
F ×1 at 0.4943 0.0350 0.4508; neighbours 4 Pb at 2.34–2.96 Å
F ×1 at 0.1386 0.7538 0.3618; neighbours 2 Pb at 2.25–2.43 Å
F ×1 at 0.9503 0.0767 0.8596; neighbours 4 Pb at 2.34–2.85 Å
F ×1 at 0.3078 0.3221 0.9169; neighbours 3 Pb at 2.36–2.95 Å
F ×1 at 0.2618 0.6299 0.5143; neighbours 3 Pb at 2.39–2.78 Å
Volume 305.7 Å³ per formula unit, formation energy -29.16 eV per formula unit

### Pb4IF7
Space group Cmc2_1 (No. 36), 48 atoms in the conventional cell
Cell: a = 6.034 Å, b = 24.805 Å, c = 5.969 Å
Pb ×4 at 0.0000 0.1754 0.7537; neighbours 4 F at 2.34–2.38 Å, 4 I at 3.49–3.54 Å
Pb ×4 at 0.5000 0.0509 0.6908; neighbours 8 F at 2.39–2.93 Å
Pb ×4 at 0.0000 0.3445 0.7428; neighbours 5 F at 2.25–2.47 Å, 4 I at 3.73–3.86 Å
Pb ×4 at 0.5000 0.4422 0.7383; neighbours 8 F at 2.41–2.76 Å
I ×4 at 0.5000 0.2500 0.7570; neighbours 8 Pb at 3.49–3.86 Å
F ×8 at 0.2678 0.3774 0.4895; neighbours 3 Pb at 2.36–2.60 Å
F ×8 at 0.7662 0.1232 0.5274; neighbours 4 Pb at 2.34–2.76 Å
F ×8 at 0.2757 0.4989 0.5008; neighbours 4 Pb at 2.39–2.78 Å
F ×4 at 0.5000 0.0651 0.2817; neighbours 3 Pb at 2.25–2.93 Å
Volume 223.3 Å³ per formula unit, formation energy -25.44 eV per formula unit